Relaxed crystal structures (calculated, ±1.2 kcal/mol per atom)

### BaGe2O5
Space group P2_1/c (No. 14), 128 atoms in the conventional cell
Cell: a = 9.491 Å, b = 13.027 Å, c = 13.121 Å, β = 94.06 °
Ba ×4 at 0.1229 0.2462 0.8661
Ba ×4 at 0.6108 0.0102 0.6312
Ba ×4 at 0.6111 0.5141 0.6322
Ba ×4 at 0.1390 0.7528 0.8834
Ge ×4 at 0.9879 0.4997 0.2613
Ge ×4 at 0.2487 0.6058 0.1134
Ge ×4 at 0.7595 0.6325 0.3790
Ge ×4 at 0.7598 0.8688 0.4089
Ge ×4 at 0.5253 0.7459 0.0173
Ge ×4 at 0.2617 0.6525 0.6089
Ge ×4 at 0.5207 0.2738 0.7394
Ge ×2 at 0.0000 0.0000 0.5000
Ge ×2 at 0.0000 0.0000 0.0000
O ×4 at 0.6717 0.6499 0.0188
O ×4 at 0.1777 0.9489 0.4871
O ×4 at 0.6159 0.3465 0.4887
O ×4 at 0.5881 0.3659 0.9461
O ×4 at 0.4829 0.7114 0.8803
O ×4 at 0.3364 0.3498 0.5067
O ×4 at 0.8971 0.4921 0.6272
O ×4 at 0.3113 0.0278 0.6616
O ×4 at 0.6406 0.1447 0.7769
O ×4 at 0.7792 0.7375 0.8313
O ×4 at 0.9332 0.8744 0.4636
O ×4 at 0.5806 0.7681 0.1587
O ×4 at 0.0555 0.9429 0.6494
O ×4 at 0.1705 0.9585 0.0715
O ×4 at 0.8395 0.2647 0.9114
O ×4 at 0.8433 0.5840 0.2644
O ×4 at 0.6829 0.1518 0.2563
O ×4 at 0.0690 0.1296 0.0357
O ×4 at 0.9481 0.3731 0.2461
O ×4 at 0.4138 0.1106 0.1982
Volume 101.1 Å³ per formula unit, formation energy -444 kcal/mol

### SbSCl9
Space group C2/m (No. 12), 44 atoms in the conventional cell
Cell: a = 12.221 Å, b = 7.772 Å, c = 13.786 Å, β = 108.62 °
Sb ×2 at 0.0000 0.0000 0.5000
Sb ×2 at 0.5000 0.0000 0.0000
S ×4 at 0.1504 0.0000 0.2171
Cl ×8 at 0.2686 0.3035 0.7000
Cl ×8 at 0.5338 0.7840 0.8909
Cl ×4 at 0.3008 0.0000 0.9063
Cl ×4 at 0.2902 0.5000 0.9005
Cl ×4 at 0.0000 0.6990 0.5000
Cl ×4 at 0.7022 0.5000 0.5278
Cl ×4 at 0.0401 0.0000 0.6812
Volume 310.2 Å³ per formula unit, formation energy -153 kcal/mol

### Li3Ti2P3O12
Space group P2/c (No. 13), 80 atoms in the conventional cell
Cell: a = 8.395 Å, b = 8.740 Å, c = 12.307 Å, β = 93.57 °
Li ×4 at 0.7413 0.1876 0.4382
Li ×2 at 0.0000 0.6067 0.2500
Li ×2 at 0.0000 0.5000 0.0000
Li ×2 at 0.5000 0.0000 0.0000
Li ×2 at 0.5000 0.9006 0.2500
Ti ×4 at 0.7120 0.5064 0.3550
Ti ×4 at 0.7844 0.0054 0.1464
P ×2 at 0.0000 0.3021 0.2500
P ×4 at 0.8398 0.8599 0.3941
P ×4 at 0.6619 0.6444 0.1043
P ×2 at 0.5000 0.2008 0.2500
O ×4 at 0.6311 0.2948 0.3083
O ×4 at 0.5045 0.5774 0.3909
O ×4 at 0.5602 0.0939 0.1609
O ×4 at 0.9324 0.4093 0.3360
O ×4 at 0.1255 0.2021 0.3090
O ×4 at 0.8357 0.6882 0.4181
O ×4 at 0.7585 0.9544 0.4808
O ×4 at 0.2464 0.5922 0.4929
O ×4 at 0.7603 0.6033 0.2086
O ×4 at 0.0139 0.9019 0.3862
O ×4 at 0.7425 0.9017 0.2881
O ×4 at 0.6420 0.8195 0.0889
Volume 225.3 Å³ per formula unit, formation energy -1272 kcal/mol

### Dy5Ge3C
Space group P6_3/mcm (No. 193), 18 atoms in the conventional cell
Cell: a = 8.427 Å, c = 6.385 Å
Dy ×4 at 0.6667 0.3333 0.0000
Dy ×6 at 0.7775 0.7775 0.7500
Ge ×6 at 0.4101 0.4101 0.7500
C ×2 at 0.0000 0.0000 0.0000
Volume 196.3 Å³ per formula unit, formation energy -179 kcal/mol
Same arrangement of atoms: Tm5NiPb3, Ho5Si3C, Lu5NiPb3, La5Pb3As